Relaxed crystal structure (computed, from a machine-learned potential, ±5 kJ/mol per atom)

### Re3Fe
Space group P6_3/mmc (No. 194), 8 atoms in the conventional cell
Cell: a = 5.396 Å, c = 4.346 Å
Fe ×2 at 0.6667 0.3333 0.2500; neighbours 12 Re at 2.67–2.70 Å
Re ×6 at 0.3342 0.1671 0.7500; neighbours 4 Fe at 2.67–2.70 Å, 8 Re at 2.68–2.71 Å
Volume 54.8 Å³ per formula unit, formation energy 19 kJ/mol
Same arrangement of atoms: RhCu3, Sc3Bi, Ac3Ce, KPr3

* * *

Relaxed crystal structure (±0.05 eV per atom)

### TbReFe11
Space group Imm2 (No. 44), 26 atoms in the conventional cell
Cell: a = 4.712 Å, b = 8.423 Å, c = 8.548 Å
Tb ×2 at 0.5000 0.0000 0.5041
Fe ×2 at 0.0000 0.0000 0.7297
Fe ×2 at 0.0000 0.0000 0.2700
Fe ×4 at 0.5000 0.7203 0.9988
Fe ×8 at 0.2505 0.7499 0.7505
Fe ×2 at 0.5000 0.0000 0.8601
Fe ×4 at 0.0000 0.1418 0.9988
Re ×2 at 0.5000 0.0000 0.1389
Volume 169.6 Å³ per formula unit, formation energy 0.41 eV per formula unit